Relaxed crystal structures (calculated, ±0.05 eV/atom)

### BaEuCrBiO6
Space group F-43m (No. 216), 40 atoms in the conventional cell
Cell: a = 8.095 Å
Ba ×4 at 0.0000 0.5000 0.5000; neighbours 12 O at 2.86 Å
Eu ×4 at 0.5000 0.5000 0.5000; neighbours 12 O at 2.86 Å
Cr ×4 at 0.2500 0.2500 0.7500; neighbours 6 O at 1.99 Å
Bi ×4 at 0.7500 0.7500 0.2500; neighbours 6 O at 2.06 Å
O ×24 at 0.0041 0.7500 0.2500; neighbours 1 Cr at 1.99 Å, 1 Bi at 2.06 Å, 2 Eu at 2.86 Å, 2 Ba at 2.86 Å
Volume 132.6 Å³ per formula unit, formation energy -2.257 eV/atom
Same arrangement of atoms: KSrPrNbO6, SrHfSnVO6, SrSmFeSnO6, CaCeEuGeO6

---

### Ba2CrBiO6
Space group Fm-3m (No. 225), 40 atoms in the conventional cell
Cell: a = 8.167 Å
Ba ×8 at 0.2500 0.7500 0.2500; neighbours 12 O at 2.89 Å
Cr ×4 at 0.0000 0.0000 0.0000; neighbours 6 O at 2.01 Å
Bi ×4 at 0.0000 0.0000 0.5000; neighbours 6 O at 2.07 Å
O ×24 at 0.2535 0.5000 0.0000; neighbours 1 Cr at 2.01 Å, 1 Bi at 2.07 Å, 4 Ba at 2.89 Å
Volume 136.2 Å³ per formula unit, formation energy -2.276 eV/atom
Same arrangement of atoms: K2LiCeF6, Ba2PrZrO6, Ba2BiWO6, Rb2NaMoI6

---

### BaSrCrBiO6
Space group F-43m (No. 216), 40 atoms in the conventional cell
Cell: a = 8.091 Å
Ba ×4 at 0.2500 0.7500 0.7500; neighbours 12 O at 2.86 Å
Sr ×4 at 0.7500 0.7500 0.7500; neighbours 12 O at 2.86 Å
Cr ×4 at 0.5000 0.5000 0.5000; neighbours 6 O at 1.99 Å
Bi ×4 at 0.5000 0.5000 0.0000; neighbours 6 O at 2.05 Å
O ×24 at 0.2539 0.0000 0.0000; neighbours 1 Cr at 1.99 Å, 1 Bi at 2.05 Å, 2 Ba at 2.86 Å, 2 Sr at 2.86 Å
Volume 132.4 Å³ per formula unit, formation energy -2.264 eV/atom
Same arrangement of atoms: NaSrSnSbO6, KNdZrNbO6, BaEuYWO6, CaTbEuNbO6

---

### BaCuBi
Space group P6_3/mmc (No. 194), 6 atoms in the conventional cell
Cell: a = 4.696 Å, c = 9.349 Å
Ba ×2 at 0.0000 0.0000 0.5000; neighbours 6 Bi at 3.58 Å, 6 Cu at 3.58 Å, 8 Ba at 4.67–4.70 Å
Cu ×2 at 0.3333 0.6667 0.2500; neighbours 3 Bi at 2.71 Å, 6 Ba at 3.58 Å
Bi ×2 at 0.6667 0.3333 0.2500; neighbours 3 Cu at 2.71 Å, 6 Ba at 3.58 Å
Volume 89.3 Å³ per formula unit, formation energy -0.739 eV/atom
Same arrangement of atoms: LaPtP, BaCdGe, BaZnSn, KAuTe


Relaxed crystal structure (±0.03 eV per atom)

BaSrDyBiO6
Space group F-43m (No. 216), 40 atoms in the conventional cell
Cell: a = 8.512 Å
Ba ×4 at 0.7500 0.2500 0.2500; neighbours 12 O at 3.01 Å
Sr ×4 at 0.7500 0.7500 0.2500; neighbours 12 O at 3.01 Å
Dy ×4 at 0.0000 0.0000 0.5000; neighbours 6 O at 2.19 Å
Bi ×4 at 0.5000 0.5000 0.0000; neighbours 6 O at 2.06 Å
O ×24 at 0.7422 0.0000 0.5000; neighbours 1 Bi at 2.06 Å, 1 Dy at 2.19 Å, 2 Sr at 3.01 Å, 2 Ba at 3.01 Å
Volume 154.2 Å³ per formula unit, formation energy -26.70 eV per formula unit